## Relaxed crystal structure (computed, machine-learned potential, ±0.6 kJ/mol per atom)

Cs
Space group P1 (No. 1), 20 atoms in the conventional cell
Cell: a = 13.115 Å, b = 13.117 Å, c = 13.117 Å, α = 90.01 °, β = 90.01 °, γ = 90.00 °
Cs ×1 at 0.0482 0.7020 0.1253; neighbours 12 Cs at 5.30–5.57 Å
Cs ×1 at 0.0605 0.0613 0.9388; neighbours 12 Cs at 4.92–5.57 Å
Cs ×1 at 0.1249 0.4524 0.7973; neighbours 12 Cs at 5.30–5.57 Å
Cs ×1 at 0.1891 0.3109 0.1888; neighbours 12 Cs at 4.93–5.56 Å
Cs ×1 at 0.2027 0.1253 0.5469; neighbours 12 Cs at 5.29–5.56 Å
Cs ×1 at 0.2978 0.6252 0.4521; neighbours 12 Cs at 5.30–5.56 Å
Cs ×1 at 0.3109 0.8111 0.8105; neighbours 12 Cs at 4.93–5.57 Å
Cs ×1 at 0.3748 0.9522 0.2022; neighbours 12 Cs at 5.30–5.57 Å
Cs ×1 at 0.4391 0.5606 0.0614; neighbours 12 Cs at 4.93–5.57 Å
Cs ×1 at 0.4518 0.2020 0.8754; neighbours 12 Cs at 5.30–5.57 Å
Cs ×1 at 0.5478 0.2980 0.3756; neighbours 12 Cs at 5.31–5.56 Å
Cs ×1 at 0.5611 0.9385 0.5611; neighbours 12 Cs at 4.93–5.57 Å
Cs ×1 at 0.6245 0.5478 0.7030; neighbours 12 Cs at 5.30–5.57 Å
Cs ×1 at 0.6897 0.6895 0.3111; neighbours 12 Cs at 4.93–5.57 Å
Cs ×1 at 0.7021 0.8747 0.9530; neighbours 12 Cs at 5.29–5.57 Å
Cs ×1 at 0.7971 0.3748 0.0475; neighbours 12 Cs at 5.29–5.57 Å
Cs ×1 at 0.8110 0.1890 0.6892; neighbours 12 Cs at 4.92–5.57 Å
Cs ×1 at 0.8753 0.0479 0.2972; neighbours 12 Cs at 5.29–5.57 Å
Cs ×1 at 0.9388 0.4389 0.4390; neighbours 12 Cs at 4.93–5.57 Å
Cs ×1 at 0.9527 0.7979 0.6248; neighbours 12 Cs at 5.29–5.56 Å
Volume 112.8 Å³ per formula unit, formation energy 1 kJ/mol